Crystal structures (computed, from a machine-learned potential, ±6 kJ/mol per atom)

RbMnBi
Space group P4/nmm (No. 129), 6 atoms in the conventional cell, origin choice 2
Cell: a = 4.831 Å, c = 8.509 Å
Rb ×2 at 0.7500 0.7500 0.3492; neighbours 6 Bi at 3.67–4.59 Å, 4 Mn at 3.83 Å, 8 Rb at 4.27–4.83 Å
Mn ×2 at 0.7500 0.2500 0.0000; neighbours 4 Bi at 2.91 Å, 4 Mn at 3.42 Å, 4 Rb at 3.83 Å
Bi ×2 at 0.7500 0.7500 0.8093; neighbours 4 Mn at 2.91 Å, 6 Rb at 3.67–4.59 Å
Volume 99.3 Å³ per formula unit, formation energy -101 kJ/mol

Pr2CdHg
Space group Fm-3m (No. 225), 16 atoms in the conventional cell
Cell: a = 7.592 Å
Pr ×8 at 0.7500 0.2500 0.2500; neighbours 4 Hg at 3.29 Å, 4 Cd at 3.29 Å, 6 Pr at 3.80 Å
Cd ×4 at 0.5000 0.0000 0.5000; neighbours 8 Pr at 3.29 Å
Hg ×4 at 0.0000 0.0000 0.5000; neighbours 8 Pr at 3.29 Å
Volume 109.4 Å³ per formula unit, formation energy -186 kJ/mol

K5Cr3UH3NO17
Space group P2_12_12_1 (No. 19), 120 atoms in the conventional cell
Cell: a = 5.811 Å, b = 12.047 Å, c = 27.035 Å
K ×4 at 0.4627 0.4732 0.8309; neighbours 8 O at 2.70–2.96 Å
K ×4 at 0.0134 0.2890 0.9475; neighbours 8 O at 2.67–3.09 Å
K ×4 at 0.0288 0.8451 0.0440; neighbours 6 O at 2.79–2.92 Å, 1 H at 2.83 Å
K ×4 at 0.5227 0.6251 0.6205; neighbours 8 O at 2.71–2.91 Å
K ×4 at 0.4625 0.8267 0.8432; neighbours 8 O at 2.63–3.35 Å
U ×4 at 0.0460 0.4740 0.7165; neighbours 7 O at 1.80–2.37 Å
Cr ×4 at 0.1014 0.7770 0.6796; neighbours 4 O at 1.62–1.68 Å
Cr ×4 at 0.0724 0.4571 0.5804; neighbours 4 O at 1.63–1.72 Å
Cr ×4 at 0.0031 0.1642 0.6627; neighbours 4 O at 1.63–1.67 Å
H ×4 at 0.5193 0.8912 0.0148
H ×4 at 0.5500 0.6749 0.7551
H ×4 at 0.0136 0.6323 0.9596; neighbours 1 K at 2.83 Å
N ×4 at 0.4880 0.8895 0.5469; neighbours 3 O at 1.24–1.26 Å
O ×4 at 0.2533 0.1473 0.6360; neighbours 1 Cr at 1.64 Å, 3 K at 2.78–2.81 Å
O ×4 at 0.3250 0.6500 0.0503; neighbours 1 Cr at 1.64 Å, 2 K at 2.81–2.92 Å
O ×4 at 0.1780 0.5739 0.2381; neighbours 1 U at 1.80 Å, 2 K at 2.70–2.80 Å
O ×4 at 0.5102 0.7865 0.5408; neighbours 1 N at 1.26 Å, 4 K at 2.68–3.06 Å
O ×4 at 0.1463 0.5726 0.5532; neighbours 1 Cr at 1.63 Å, 2 K at 2.77–2.91 Å
O ×4 at 0.1939 0.4625 0.6385; neighbours 1 Cr at 1.72 Å, 1 U at 2.28 Å, 2 K at 2.63–2.78 Å
O ×4 at 0.2069 0.6499 0.8767; neighbours 1 Cr at 1.63 Å, 3 K at 2.75–2.88 Å
O ×4 at 0.2071 0.9482 0.9150; neighbours 1 Cr at 1.63 Å, 2 K at 2.82–2.85 Å
O ×4 at 0.1815 0.6502 0.6987; neighbours 1 Cr at 1.68 Å, 1 U at 2.31 Å, 1 K at 2.91 Å
O ×4 at 0.1525 0.8697 0.7238; neighbours 1 Cr at 1.66 Å, 1 U at 2.35 Å, 1 K at 2.96 Å
O ×4 at 0.9678 0.0710 0.7077; neighbours 1 Cr at 1.67 Å, 1 U at 2.36 Å, 1 K at 2.95 Å
O ×4 at 0.3128 0.9379 0.5317; neighbours 1 N at 1.24 Å, 2 K at 2.67–2.79 Å
O ×4 at 0.8345 0.7776 0.6618; neighbours 1 Cr at 1.62 Å, 3 K at 2.81–3.09 Å
O ×4 at 0.6429 0.9430 0.5684; neighbours 1 N at 1.25 Å, 3 K at 2.76–2.82 Å
O ×4 at 0.2626 0.8097 0.6324; neighbours 1 Cr at 1.63 Å, 3 K at 2.70–2.72 Å
O ×4 at 0.2315 0.0163 0.8065; neighbours 1 U at 1.80 Å, 2 K at 2.77–2.83 Å
O ×4 at 0.0172 0.7912 0.8135; neighbours 1 Cr at 1.66 Å, 1 U at 2.37 Å, 2 K at 2.74–3.35 Å
Volume 473.1 Å³ per formula unit, formation energy -4974 kJ/mol